# Relaxed crystal structure (calculated, from a machine-learned potential, ±3 kJ/mol per atom)

MgHo2Mo2Cl2O8
Space group C2 (No. 5), 30 atoms in the conventional cell
Cell: a = 12.060 Å, b = 5.892 Å, c = 7.109 Å, β = 101.56 °
Ho ×4 at 0.6865 0.0454 0.8470; neighbours 6 O at 2.17–2.47 Å, 2 Cl at 2.79–3.65 Å
Mg ×2 at 0.5000 0.6949 0.0000; neighbours 4 O at 2.10 Å, 2 Cl at 2.54 Å
Mo ×4 at 0.8582 0.5307 0.7161; neighbours 4 O at 1.76–1.92 Å
Cl ×4 at 0.9258 0.9573 0.2458; neighbours 1 Mg at 2.54 Å, 2 Ho at 2.79–3.65 Å
O ×4 at 0.9909 0.4529 0.2028; neighbours 1 Mo at 1.85 Å, 1 Mg at 2.11 Å, 1 Ho at 2.17 Å
O ×4 at 0.8153 0.5013 0.4655; neighbours 1 Mo at 1.76 Å, 1 Ho at 2.23 Å
O ×4 at 0.8321 0.2901 0.8850; neighbours 1 Mo at 1.92 Å, 1 Mg at 2.10 Å, 2 Ho at 2.25–2.47 Å
O ×4 at 0.8167 0.7550 0.8601; neighbours 1 Mo at 1.80 Å, 2 Ho at 2.31–2.43 Å
Volume 247.5 Å³ per formula unit, formation energy −3751 kJ/mol

---

# Relaxed crystal structures (±0.03 eV per atom)

NaHoCl4
Space group P-1 (No. 2), 12 atoms in the conventional cell
Cell: a = 6.538 Å, b = 6.642 Å, c = 6.902 Å, α = 89.62 °, β = 88.13 °, γ = 79.15 °
Na ×2 at 0.2287 0.1932 0.5387
Ho ×2 at 0.7889 0.2992 0.0557
Cl ×2 at 0.6077 0.2124 0.3717
Cl ×2 at 0.0936 0.0010 0.2096
Cl ×2 at 0.0513 0.5016 0.2442
Cl ×2 at 0.5697 0.6907 0.1179
Volume 147.1 Å³ per formula unit, formation energy -14.84 eV per formula unit

Na3HoCl6
Space group P2_1/c (No. 14), 20 atoms in the conventional cell
Cell: a = 6.757 Å, b = 7.205 Å, c = 12.008 Å, β = 123.15 °
Na ×2 at 0.0000 0.5000 0.0000
Na ×4 at 0.2112 0.0804 0.2394
Ho ×2 at 0.5000 0.5000 0.5000
Cl ×4 at 0.4036 0.4332 0.2596
Cl ×4 at 0.7509 0.1941 0.5813
Cl ×4 at 0.8829 0.6801 0.5654
Volume 244.8 Å³ per formula unit, formation energy -23.38 eV per formula unit

HoCl3O12
Space group R3c (No. 161), 96 atoms in the conventional cell
Cell: a = 8.096 Å, c = 24.276 Å
Ho ×6 at 0.6667 0.3333 0.3924
Cl ×18 at 0.0103 0.3659 0.3335
O ×18 at 0.4282 0.9044 0.6541
O ×18 at 0.8261 0.5760 0.4567
O ×18 at 0.4908 0.9352 0.5065
O ×18 at 0.0080 0.4636 0.3836
Volume 229.7 Å³ per formula unit, formation energy -9.49 eV per formula unit
Same arrangement of atoms: CeCl3O12, LuCl3O12, DyCl3O12, SmCl3O12

HoSeClO3
Space group Pnma (No. 62), 24 atoms in the conventional cell
Cell: a = 7.170 Å, b = 6.915 Å, c = 8.749 Å
Ho ×4 at 0.6067 0.2500 0.4601
Se ×4 at 0.2101 0.2500 0.6336
Cl ×4 at 0.5568 0.7500 0.8175
O ×4 at 0.2547 0.2500 0.8202
O ×8 at 0.6422 0.9266 0.4317
Volume 108.5 Å³ per formula unit, formation energy -13.78 eV per formula unit

HoTe2ClO5
Space group P-1 (No. 2), 36 atoms in the conventional cell
Cell: a = 7.604 Å, b = 7.954 Å, c = 10.066 Å, α = 101.26 °, β = 99.49 °, γ = 91.74 °
Ho ×2 at 0.2625 0.5124 0.0536
Ho ×2 at 0.7547 0.0069 0.0208
Te ×2 at 0.0550 0.2445 0.7376
Te ×2 at 0.3254 0.6187 0.7353
Te ×2 at 0.5041 0.0731 0.7320
Te ×2 at 0.1268 0.2087 0.2684
Cl ×2 at 0.6685 0.4205 0.6554
Cl ×2 at 0.8391 0.1084 0.4183
O ×2 at 0.8273 0.5895 0.3443
O ×2 at 0.4397 0.5436 0.8888
O ×2 at 0.7822 0.7419 0.8829
O ×2 at 0.6703 0.9114 0.6576
O ×2 at 0.2724 0.1986 0.8429
O ×2 at 0.9905 0.5988 0.1113
O ×2 at 0.8432 0.2794 0.1595
O ×2 at 0.6676 0.2005 0.8806
O ×2 at 0.5334 0.0756 0.1464
O ×2 at 0.9679 0.0024 0.8525
Volume 146.9 Å³ per formula unit, formation energy -17.96 eV per formula unit

RbHo2Cl7
Space group Pnma (No. 62), 40 atoms in the conventional cell
Cell: a = 12.640 Å, b = 6.891 Å, c = 12.586 Å
Rb ×4 at 0.5449 0.7500 0.3068
Ho ×4 at 0.7346 0.7500 0.9621
Ho ×4 at 0.7496 0.7500 0.6601
Cl ×8 at 0.6720 0.5059 0.8088
Cl ×8 at 0.6155 0.5099 0.0814
Cl ×8 at 0.6293 0.5096 0.5415
Cl ×4 at 0.8971 0.7500 0.8151
Volume 274.1 Å³ per formula unit, formation energy -26.09 eV per formula unit